# Relaxed crystal structures (calculated, machine-learned potential, ±0.05 eV per atom)

### BaAu2P4
Space group Fddd (No. 70), 56 atoms in the conventional cell, origin choice 2
Cell: a = 6.452 Å, b = 8.903 Å, c = 21.564 Å
Ba ×8 at 0.3750 0.3750 0.8750; neighbours 6 Au at 3.32–3.54 Å, 8 P at 3.43–3.83 Å
P ×32 at 0.1878 0.0097 0.7024; neighbours 2 P at 2.21 Å, 1 Au at 2.35 Å, 2 Ba at 3.43–3.83 Å
Au ×16 at 0.8750 0.8750 0.7111; neighbours 2 P at 2.35 Å, 2 Au at 3.22 Å, 3 Ba at 3.32–3.54 Å
Volume 154.8 Å³ per formula unit, formation energy -3.43 eV per formula unit

### PbVO3
Space group Pm-3m (No. 221), 5 atoms in the conventional cell
Cell: a = 3.855 Å
V ×1 at 0.5000 0.5000 0.5000; neighbours 6 O at 1.93 Å
Pb ×1 at 0.0000 0.0000 0.0000; neighbours 12 O at 2.73 Å
O ×3 at 0.0000 0.5000 0.5000; neighbours 2 V at 1.93 Å, 4 Pb at 2.73 Å
Volume 57.3 Å³ per formula unit, formation energy -9.81 eV per formula unit
Same arrangement of atoms: BePdO3, MgAlO3, DySnO3, BaGeO3

### YbY2Se4
Space group P2/m (No. 10), 7 atoms in the conventional cell
Cell: a = 6.983 Å, b = 4.097 Å, c = 7.113 Å, β = 108.17 °
Yb ×1 at 0.0000 0.0000 0.0000; neighbours 6 Se at 2.90–2.95 Å
Y ×1 at 0.5000 0.0000 0.5000; neighbours 6 Se at 2.81–2.87 Å
Y ×1 at 0.0000 0.5000 0.5000; neighbours 6 Se at 2.84–2.87 Å
Se ×2 at 0.2578 0.5000 0.2556; neighbours 3 Y at 2.87 Å, 2 Yb at 2.95 Å
Se ×2 at 0.7571 0.0000 0.2654; neighbours 3 Y at 2.81–2.84 Å, 1 Yb at 2.90 Å
Volume 193.3 Å³ per formula unit, formation energy -15.40 eV per formula unit

### Mg6YSi
Space group Pm (No. 6), 8 atoms in the conventional cell
Cell: a = 6.269 Å, b = 4.736 Å, c = 6.370 Å, β = 109.93 °
Y ×1 at 0.8527 0.5000 0.5902; neighbours 2 Si at 3.03 Å, 12 Mg at 3.09–4.10 Å, 2 Y at 4.74 Å
Mg ×1 at 0.3588 0.5000 0.2027; neighbours 2 Si at 2.81 Å, 8 Mg at 2.99–3.34 Å, 2 Y at 3.24–4.10 Å
Mg ×1 at 0.8428 0.5000 0.0932; neighbours 7 Mg at 2.98–3.34 Å, 2 Y at 3.14–3.23 Å
Mg ×1 at 0.3715 0.5000 0.6957; neighbours 9 Mg at 2.90–3.26 Å, 2 Y at 3.09–3.31 Å
Mg ×1 at 0.1831 0.0000 0.9092; neighbours 8 Mg at 2.99–3.24 Å, 1 Si at 3.02 Å, 2 Y at 3.34 Å
Mg ×1 at 0.6557 0.0000 0.8066; neighbours 7 Mg at 2.90–3.49 Å, 1 Si at 3.09 Å, 2 Y at 3.19 Å
Mg ×1 at 0.1196 0.0000 0.3928; neighbours 1 Si at 3.02 Å, 9 Mg at 3.12–3.49 Å, 2 Y at 3.38 Å
Si ×1 at 0.6158 0.0000 0.3096; neighbours 5 Mg at 2.81–3.09 Å, 2 Y at 3.03 Å
Volume 177.8 Å³ per formula unit, formation energy -0.42 eV per formula unit

### SiGeN2O
Space group P2_1 (No. 4), 10 atoms in the conventional cell
Cell: a = 5.335 Å, b = 4.962 Å, c = 5.352 Å, β = 116.68 °
Si ×2 at 0.1667 0.3145 0.5213; neighbours 1 O at 1.62 Å, 3 N at 1.72 Å
Ge ×2 at 0.5229 0.3160 0.1764; neighbours 1 O at 1.75 Å, 3 N at 1.81–1.83 Å
N ×2 at 0.5921 0.6726 0.1703; neighbours 1 Si at 1.72 Å, 2 Ge at 1.81 Å
N ×2 at 0.1515 0.6537 0.5794; neighbours 2 Si at 1.72 Å, 1 Ge at 1.83 Å
O ×2 at 0.2625 0.2471 0.2805; neighbours 1 Si at 1.62 Å, 1 Ge at 1.75 Å
Volume 63.3 Å³ per formula unit, formation energy -6.37 eV per formula unit

### Ba7CuFe6F34
Space group C2/m (No. 12), 96 atoms in the conventional cell
Cell: a = 16.881 Å, b = 11.308 Å, c = 7.631 Å, β = 101.62 °
Ba ×8 at 0.3590 0.7999 0.2004; neighbours 11 F at 2.58–3.43 Å
Ba ×4 at 0.2642 0.0000 0.6316; neighbours 12 F at 2.68–3.27 Å
Ba ×2 at 0.5000 0.5000 0.5000; neighbours 10 F at 2.68–2.79 Å
Fe ×8 at 0.3904 0.7437 0.6995; neighbours 6 F at 1.90–1.97 Å
Fe ×4 at 0.1737 0.0000 0.0410; neighbours 6 F at 1.90–1.93 Å
Cu ×2 at 0.5000 0.0000 0.0000; neighbours 6 F at 1.85–2.17 Å
F ×4 at 0.4405 0.0000 0.1795; neighbours 1 Cu at 1.85 Å, 2 Ba at 2.67 Å
F ×4 at 0.1122 0.0000 0.8032; neighbours 1 Fe at 1.90 Å, 4 Ba at 2.68–3.43 Å
F ×4 at 0.2532 0.0000 0.2613; neighbours 1 Fe at 1.93 Å, 3 Ba at 2.79–2.98 Å
F ×8 at 0.7614 0.1181 0.0455; neighbours 1 Fe at 1.93 Å, 3 Ba at 2.64–2.91 Å
F ×8 at 0.3920 0.6234 0.8877; neighbours 2 Fe at 1.93–1.97 Å, 1 Ba at 3.24 Å
F ×8 at 0.6194 0.8690 0.4696; neighbours 1 Fe at 1.90 Å, 2 Ba at 2.59–2.69 Å
F ×8 at 0.8659 0.8694 0.5043; neighbours 1 Fe at 1.94 Å, 3 Ba at 2.68–2.99 Å
F ×8 at 0.7218 0.7604 0.3043; neighbours 1 Fe at 1.90 Å, 2 Ba at 2.68–2.75 Å
F ×8 at 0.5000 0.2943 0.7013; neighbours 1 Fe at 1.90 Å, 2 Ba at 2.58–2.79 Å
F ×8 at 0.5852 0.8626 0.1128; neighbours 1 Fe at 1.95 Å, 1 Cu at 2.17 Å, 2 Ba at 2.83–3.27 Å
Volume 713.4 Å³ per formula unit, formation energy -158.06 eV per formula unit

### Li3MnF6
Space group C2/c (No. 15), 120 atoms in the conventional cell
Cell: a = 14.243 Å, b = 8.500 Å, c = 10.152 Å, β = 98.26 °
Li ×8 at 0.6992 0.6456 0.9282; neighbours 4 F at 1.81–1.89 Å
Li ×8 at 0.8320 0.3168 0.9502; neighbours 6 F at 1.95–2.07 Å
Li ×8 at 0.8624 0.8550 0.7182; neighbours 5 F at 1.88–2.30 Å
Li ×8 at 0.9723 0.6439 0.9702; neighbours 5 F at 1.86–2.32 Å
Li ×4 at 0.0000 0.1967 0.7500; neighbours 6 F at 1.97–2.15 Å
Mn ×8 at 0.8351 0.5018 0.7027; neighbours 6 F at 1.85–2.09 Å
Mn ×4 at 0.0000 0.0000 0.5000; neighbours 6 F at 1.84–2.06 Å
F ×8 at 0.5701 0.5043 0.6670; neighbours 1 Mn at 1.84 Å, 2 Li at 1.89–2.15 Å
F ×8 at 0.7441 0.4787 0.8459; neighbours 3 Li at 1.81–2.05 Å, 1 Mn at 2.09 Å
F ×8 at 0.7591 0.3493 0.6062; neighbours 1 Mn at 1.87 Å, 2 Li at 1.88 Å
F ×8 at 0.7657 0.6626 0.6122; neighbours 1 Mn at 1.85 Å, 3 Li at 1.95–2.30 Å
F ×8 at 0.9016 0.6602 0.8017; neighbours 1 Mn at 1.86 Å, 2 Li at 1.86–1.91 Å
F ×8 at 0.9051 0.3461 0.7994; neighbours 1 Mn at 1.85 Å, 2 Li at 1.97–1.99 Å
F ×8 at 0.9177 0.5237 0.5515; neighbours 3 Li at 1.87–2.01 Å, 1 Mn at 2.07 Å
F ×8 at 0.9214 0.8445 0.5571; neighbours 1 Mn at 1.88 Å, 3 Li at 1.94–2.32 Å
F ×8 at 0.9268 0.1838 0.5690; neighbours 3 Li at 1.83–1.98 Å, 1 Mn at 2.06 Å
Volume 101.4 Å³ per formula unit, formation energy -30.34 eV per formula unit

### LiTbTl2
Space group Fm-3m (No. 225), 16 atoms in the conventional cell
Cell: a = 7.235 Å
Li ×4 at 0.5000 0.5000 0.5000; neighbours 8 Tl at 3.13 Å, 6 Tb at 3.62 Å
Tb ×4 at 0.0000 0.5000 0.5000; neighbours 8 Tl at 3.13 Å, 6 Li at 3.62 Å
Tl ×8 at 0.2500 0.7500 0.2500; neighbours 4 Tb at 3.13 Å, 4 Li at 3.13 Å, 6 Tl at 3.62 Å
Volume 94.7 Å³ per formula unit, formation energy -1.61 eV per formula unit
Same arrangement of atoms: MgHfIr2, ScRh2Si, VFe2Ga, RuPdAl2